Crystal structures (computed, ±1.2 kcal/mol per atom)

SmDyIr2
Space group Fm-3m (No. 225), 16 atoms in the conventional cell
Cell: a = 6.841 Å
Sm ×4 at 0.0000 0.0000 0.5000; neighbours 8 Ir at 2.96 Å, 6 Dy at 3.42 Å, 12 Sm at 4.84 Å
Dy ×4 at 0.0000 0.5000 0.5000; neighbours 8 Ir at 2.96 Å, 6 Sm at 3.42 Å
Ir ×8 at 0.2500 0.2500 0.7500; neighbours 4 Sm at 2.96 Å, 4 Dy at 2.96 Å, 6 Ir at 3.42 Å
Volume 80.0 Å³ per formula unit, formation energy -65 kcal/mol

Sr2P7Br
Space group P2_13 (No. 198), 40 atoms in the conventional cell
Cell: a = 9.756 Å
Sr ×4 at 0.6471 0.1471 0.3529; neighbours 7 P at 3.10–3.58 Å, 3 Br at 3.49 Å
Sr ×4 at 0.9128 0.4128 0.0872; neighbours 1 Br at 3.09 Å, 12 P at 3.10–3.36 Å
P ×4 at 0.4636 0.9636 0.5364; neighbours 3 P at 2.17 Å, 1 Sr at 3.10 Å
P ×12 at 0.2201 0.9421 0.1196; neighbours 2 P at 2.16 Å, 3 Sr at 3.10–3.17 Å
P ×12 at 0.1982 0.8866 0.7333; neighbours 3 P at 2.16–2.28 Å, 3 Sr at 3.32–3.58 Å
Br ×4 at 0.0959 0.5959 0.9041; neighbours 4 Sr at 3.09–3.49 Å
Volume 232.2 Å³ per formula unit, formation energy -195 kcal/mol

NaSm3Ti2Sb2O14
Space group P2/c (No. 13), 44 atoms in the conventional cell
Cell: a = 7.282 Å, b = 7.221 Å, c = 12.541 Å, β = 125.15 °
Na ×2 at 0.5000 0.0000 0.5000; neighbours 8 O at 2.26–2.67 Å
Sm ×2 at 0.0000 0.2365 0.2500; neighbours 8 O at 2.21–2.64 Å
Sm ×2 at 0.5000 0.2435 0.2500; neighbours 8 O at 2.20–2.56 Å
Sm ×2 at 0.5000 0.5000 0.0000; neighbours 8 O at 2.21–2.57 Å
Ti ×2 at 0.0000 0.2595 0.7500; neighbours 6 O at 1.94–1.98 Å
Ti ×2 at 0.0000 0.5000 0.5000; neighbours 6 O at 1.94–1.97 Å
Sb ×2 at 0.0000 0.0000 0.0000; neighbours 6 O at 1.95–1.99 Å
Sb ×2 at 0.5000 0.7453 0.2500; neighbours 6 O at 1.96–1.98 Å
O ×4 at 0.9421 0.0532 0.6306; neighbours 1 Sb at 1.95 Å, 1 Ti at 1.98 Å, 1 Sm at 2.46 Å, 1 Na at 2.67 Å
O ×4 at 0.3702 0.7455 0.8710; neighbours 3 Sm at 2.20 Å, 1 Na at 2.26 Å
O ×4 at 0.3209 0.2675 0.8206; neighbours 1 Sb at 1.96 Å, 1 Ti at 1.97 Å, 1 Sm at 2.49 Å, 1 Na at 2.67 Å
O ×4 at 0.3265 0.0493 0.6277; neighbours 2 Sb at 1.98 Å, 1 Sm at 2.49 Å, 1 Na at 2.57 Å
O ×4 at 0.9259 0.5496 0.1228; neighbours 2 Ti at 1.94 Å, 2 Sm at 2.57–2.64 Å
O ×4 at 0.9232 0.7504 0.9238; neighbours 1 Sb at 1.96 Å, 1 Ti at 1.97 Å, 2 Sm at 2.55 Å
O ×4 at 0.3237 0.5453 0.1235; neighbours 1 Ti at 1.96 Å, 1 Sb at 1.98 Å, 2 Sm at 2.54–2.56 Å
Volume 269.6 Å³ per formula unit, formation energy -1516 kcal/mol

BaMg14CuO16
Space group Pmm2 (No. 25), 32 atoms in the conventional cell
Cell: a = 4.117 Å, b = 8.219 Å, c = 10.819 Å
Ba ×1 at 0.0000 0.0000 0.0490; neighbours 5 O at 2.45–2.82 Å
Mg ×1 at 0.0000 0.5000 0.5216; neighbours 6 O at 2.02–2.16 Å
Mg ×1 at 0.0000 0.0000 0.5275; neighbours 6 O at 1.99–2.35 Å
Mg ×2 at 0.5000 0.2561 0.9084; neighbours 5 O at 2.01–2.11 Å
Mg ×2 at 0.5000 0.2502 0.5245; neighbours 6 O at 2.05–2.25 Å
Mg ×1 at 0.5000 0.5000 0.7187; neighbours 6 O at 2.06–2.17 Å
Mg ×1 at 0.5000 0.0000 0.7307; neighbours 6 O at 2.06–2.30 Å
Mg ×1 at 0.5000 0.5000 0.3244; neighbours 5 O at 2.06–2.09 Å
Mg ×1 at 0.5000 0.0000 0.3332; neighbours 5 O at 2.00–2.07 Å
Mg ×2 at 0.0000 0.2481 0.7241; neighbours 6 O at 2.04–2.23 Å
Mg ×2 at 0.0000 0.2538 0.3296; neighbours 5 O at 2.02–2.10 Å
Cu ×1 at 0.0000 0.5000 0.9294; neighbours 5 O at 1.91–2.40 Å
O ×1 at 0.0000 0.5000 0.7079; neighbours 5 Mg at 2.02–2.08 Å, 1 Cu at 2.40 Å
O ×1 at 0.0000 0.0000 0.7115; neighbours 5 Mg at 1.99–2.07 Å
O ×1 at 0.0000 0.5000 0.3221; neighbours 5 Mg at 2.02–2.16 Å
O ×1 at 0.0000 0.0000 0.3100; neighbours 5 Mg at 2.07–2.35 Å, 1 Ba at 2.82 Å
O ×2 at 0.5000 0.2499 0.7204; neighbours 6 Mg at 2.03–2.12 Å
O ×2 at 0.5000 0.2487 0.3168; neighbours 5 Mg at 2.05–2.25 Å
O ×1 at 0.5000 0.5000 0.9169; neighbours 3 Mg at 2.01–2.14 Å, 2 Cu at 2.06 Å
O ×1 at 0.5000 0.0000 0.9265; neighbours 3 Mg at 2.11 Å, 2 Ba at 2.45 Å
O ×1 at 0.5000 0.5000 0.5180; neighbours 6 Mg at 2.05–2.17 Å
O ×1 at 0.5000 0.0000 0.5183; neighbours 6 Mg at 2.00–2.30 Å
O ×2 at 0.0000 0.2674 0.9252; neighbours 1 Cu at 1.91 Å, 3 Mg at 2.07–2.18 Å, 1 Ba at 2.57 Å
O ×2 at 0.0000 0.2489 0.5183; neighbours 6 Mg at 2.04–2.23 Å
Volume 366.1 Å³ per formula unit, formation energy -2094 kcal/mol